## Crystal structures (computed, from a machine-learned potential, ±0.05 eV/atom)

### Tb2Ir3Si3
Space group P4/mmm (No. 123), 8 atoms in the conventional cell
Cell: a = 3.017 Å, c = 14.132 Å
Tb ×2 at 0.0000 0.0000 0.7509; neighbours 5 Ir at 3.00–3.55 Å, 8 Tb at 3.02–4.27 Å, 5 Si at 3.02–3.52 Å
Si ×2 at 0.5000 0.5000 0.4001; neighbours 4 Ir at 2.56 Å, 4 Tb at 3.02 Å
Si ×1 at 0.0000 0.0000 0.0000; neighbours 8 Ir at 2.55 Å, 2 Tb at 3.52 Å
Ir ×2 at 0.5000 0.5000 0.0994; neighbours 4 Si at 2.55 Å, 5 Ir at 2.81–3.02 Å, 4 Tb at 3.00 Å
Ir ×1 at 0.0000 0.0000 0.5000; neighbours 8 Si at 2.56 Å, 4 Ir at 3.02 Å, 2 Tb at 3.55 Å
Volume 128.6 Å³ per formula unit, formation energy -0.511 eV/atom
Same arrangement of atoms: Dy2Ir3Si3, Tb2Ir3Ge3, Y2Ir3Si3, Nd2Ir3Si3

### RbNaMg6O7
Space group P4mm (No. 99), 15 atoms in the conventional cell
Cell: a = 4.180 Å, c = 11.270 Å
Rb ×1 at 0.0000 0.0000 0.5359; neighbours 6 O at 2.66–3.68 Å
Na ×1 at 0.0000 0.0000 0.0182; neighbours 6 O at 2.09–2.39 Å
Mg ×1 at 0.5000 0.5000 0.0068; neighbours 5 O at 1.99–2.10 Å
Mg ×1 at 0.5000 0.5000 0.4058; neighbours 4 O at 2.10 Å
Mg ×2 at 0.0000 0.5000 0.2149; neighbours 4 O at 1.97–2.11 Å
Mg ×2 at 0.0000 0.5000 0.8369; neighbours 5 O at 2.09–2.15 Å
O ×1 at 0.0000 0.0000 0.2089; neighbours 4 Mg at 2.09 Å, 1 Na at 2.15 Å, 1 Rb at 3.68 Å
O ×1 at 0.0000 0.0000 0.8057; neighbours 4 Mg at 2.12 Å, 1 Na at 2.39 Å, 1 Rb at 3.04 Å
O ×1 at 0.5000 0.5000 0.8304; neighbours 5 Mg at 1.99–2.09 Å
O ×2 at 0.0000 0.5000 0.0280; neighbours 2 Na at 2.09 Å, 4 Mg at 2.10–2.15 Å
O ×2 at 0.0000 0.5000 0.3893; neighbours 3 Mg at 1.97–2.10 Å, 2 Rb at 2.66 Å
Volume 196.9 Å³ per formula unit, formation energy -2.182 eV/atom
Same arrangement of atoms: KNaMg6O7